Lowest-energy products of mixtures of solids, 0 K (computed, from a machine-learned potential)

YbCl3 + PdCl2: no products of lower energy found
2 CrTe3 + 6 Ag ⟶ 3 Ag2Te + Cr2Te3   -0.95 ± 0.5 eV
Gd2Se3 + Rb2Se ⟶ 2 RbGdSe2   -1.37 ± 0.2 eV


Bond lengths by coordination number

- Yb–Cl: neighbours 6, average length, median 2.60 Å, average length, middle 80% 2.57–2.75 Å, crystals 8, example NaYbCl4


Yb–Cl compounds (±3 kJ/mol per atom of the compound)

YbCl2: Cl per Yb 2.00; formation energy per Yb -769 kJ/mol; formation energy per Cl -384 kJ/mol. YbCl3: Cl per Yb 3.00; formation energy per Yb -929 kJ/mol; formation energy per Cl -310 kJ/mol.

2 YbCl2 + Cl2 → 2 YbCl3: -319 ± 15 kJ/mol, or -160 per Cl